## Relaxed crystal structures (calculated, from a machine-learned potential, ±0.05 eV per atom)

Pb3I2Cl4O6
Space group C2/c (No. 15), 60 atoms in the conventional cell
Cell: a = 15.165 Å, b = 7.358 Å, c = 11.826 Å, β = 117.59 °
Pb ×4 at 0.5000 0.6765 0.2500; neighbours 4 O at 2.48–2.68 Å, 4 Cl at 2.96–3.22 Å
Pb ×8 at 0.1970 0.8547 0.1737; neighbours 4 O at 2.52–2.78 Å, 5 Cl at 2.87–3.43 Å
I ×8 at 0.4452 0.2162 0.0267; neighbours 3 O at 1.81 Å
Cl ×8 at 0.6216 0.0441 0.2677; neighbours 3 Pb at 2.87–3.22 Å
Cl ×8 at 0.2062 0.0403 0.3967; neighbours 4 Pb at 2.92–3.43 Å
O ×8 at 0.5056 0.4144 0.1218; neighbours 1 I at 1.81 Å, 2 Pb at 2.48–2.71 Å
O ×8 at 0.1497 0.1832 0.1187; neighbours 1 I at 1.81 Å, 2 Pb at 2.52–2.78 Å
O ×8 at 0.4597 0.8227 0.0234; neighbours 1 I at 1.82 Å, 2 Pb at 2.68–2.77 Å
Volume 292.4 Å³ per formula unit, formation energy -12.83 eV per formula unit

Ca2MnFeH5Si4O15
Space group P-1 (No. 2), 56 atoms in the conventional cell
Cell: a = 6.548 Å, b = 9.936 Å, c = 10.446 Å, α = 66.34 °, β = 73.59 °, γ = 78.47 °
Ca ×2 at 0.4214 0.1994 0.4614; neighbours 7 O at 2.28–2.70 Å
Ca ×2 at 0.3635 0.6171 0.3543; neighbours 7 O at 2.31–2.56 Å
Mn ×2 at 0.2770 0.0043 0.2937; neighbours 6 O at 2.10–2.40 Å
Fe ×2 at 0.8761 0.1243 0.8979; neighbours 6 O at 1.96–2.06 Å
Si ×2 at 0.3438 0.1856 0.9254; neighbours 4 O at 1.60–1.66 Å
Si ×2 at 0.1357 0.4093 0.6922; neighbours 4 O at 1.60–1.66 Å
Si ×2 at 0.2118 0.9024 0.7754; neighbours 4 O at 1.62–1.65 Å
Si ×2 at 0.0817 0.7556 0.6063; neighbours 4 O at 1.59–1.64 Å
H ×2 at 0.5383 0.4451 0.1587; neighbours 1 O at 0.98 Å
H ×2 at 0.2961 0.4409 0.2008; neighbours 1 O at 0.97 Å
H ×2 at 0.4973 0.2049 0.0757; neighbours 1 O at 1.00 Å
H ×2 at 0.1644 0.4944 0.9522; neighbours 1 O at 0.96 Å
H ×2 at 0.2152 0.6289 0.9771; neighbours 1 O at 0.98 Å
O ×2 at 0.2682 0.7905 0.4613; neighbours 1 Si at 1.62 Å, 1 Mn at 2.14 Å, 2 Ca at 2.31–2.42 Å
O ×2 at 0.3131 0.3975 0.5537; neighbours 1 Si at 1.61 Å, 3 Ca at 2.34–2.52 Å
O ×2 at 0.3494 0.1890 0.0798; neighbours 1 H at 1.00 Å, 1 Si at 1.64 Å, 1 Mn at 2.25 Å
O ×2 at 0.9347 0.3163 0.7438; neighbours 1 Si at 1.60 Å, 1 Fe at 1.96 Å, 1 Ca at 2.32 Å
O ×2 at 0.4171 0.4300 0.2421; neighbours 2 H at 0.97 Å, 2 Ca at 2.49–2.51 Å
O ×2 at 0.0041 0.9854 0.2327; neighbours 1 Si at 1.62 Å, 1 Fe at 1.98 Å, 1 Mn at 2.12 Å
O ×2 at 0.2704 0.3542 0.8206; neighbours 2 Si at 1.66 Å, 1 Ca at 2.56 Å
O ×2 at 0.4235 0.9787 0.6663; neighbours 1 Si at 1.62 Å, 1 Mn at 2.17 Å, 2 Ca at 2.37–2.52 Å
O ×2 at 0.0442 0.5806 0.6638; neighbours 2 Si at 1.62–1.64 Å
O ×2 at 0.1907 0.7717 0.7216; neighbours 2 Si at 1.63–1.65 Å, 1 Ca at 2.70 Å
O ×2 at 0.5873 0.1480 0.8466; neighbours 1 Si at 1.62 Å, 1 Fe at 2.05 Å, 1 Mn at 2.40 Å, 1 Ca at 2.44 Å
O ×2 at 0.8583 0.8520 0.5948; neighbours 1 Si at 1.59 Å, 1 Mn at 2.10 Å, 1 Ca at 2.28 Å
O ×2 at 0.1706 0.0819 0.9446; neighbours 1 Si at 1.60 Å, 2 Fe at 2.04–2.06 Å
O ×2 at 0.2450 0.8097 0.9385; neighbours 1 Si at 1.63 Å, 1 Fe at 1.98 Å
O ×2 at 0.2453 0.5219 0.0004; neighbours 2 H at 0.96–0.98 Å
Volume 297.1 Å³ per formula unit, formation energy -70.50 eV per formula unit

Mn2Sb3I3O5
Space group P-1 (No. 2), 26 atoms in the conventional cell
Cell: a = 6.399 Å, b = 9.574 Å, c = 10.181 Å, α = 95.95 °, β = 107.50 °, γ = 91.83 °
Mn ×2 at 0.7245 0.4167 0.0023; neighbours 6 O at 2.13–2.62 Å, 1 I at 3.04 Å
Mn ×2 at 0.2538 0.2918 0.7366; neighbours 3 O at 2.05–2.22 Å, 3 I at 2.92–2.95 Å
Sb ×2 at 0.2222 0.8583 0.2167; neighbours 3 O at 1.99–2.08 Å, 1 I at 3.17 Å
Sb ×2 at 0.2385 0.2662 0.0847; neighbours 3 O at 1.97–2.03 Å
Sb ×2 at 0.2858 0.5621 0.3334; neighbours 3 O at 2.01–2.04 Å
I ×2 at 0.7512 0.4075 0.3049; neighbours 2 Mn at 2.95–3.04 Å
I ×2 at 0.7594 0.9868 0.1731; neighbours 1 Mn at 2.92 Å, 1 Sb at 3.17 Å
I ×2 at 0.6906 0.8016 0.5346; neighbours 1 Mn at 2.94 Å
O ×2 at 0.1417 0.4554 0.1446; neighbours 2 Sb at 2.01 Å, 2 Mn at 2.36–2.62 Å
O ×2 at 0.3506 0.3707 0.9604; neighbours 1 Sb at 1.97 Å, 3 Mn at 2.13–2.32 Å
O ×2 at 0.4090 0.6849 0.2182; neighbours 2 Sb at 2.04–2.08 Å, 2 Mn at 2.07–2.25 Å
O ×2 at 0.0796 0.7586 0.0273; neighbours 2 Sb at 1.99 Å, 1 Mn at 2.18 Å
O ×2 at 0.0811 0.7210 0.3055; neighbours 2 Sb at 2.01–2.03 Å, 1 Mn at 2.05 Å
Volume 295.2 Å³ per formula unit, formation energy -17.83 eV per formula unit

SrMgTiP2O8
Space group P-1 (No. 2), 26 atoms in the conventional cell
Cell: a = 5.561 Å, b = 6.550 Å, c = 9.378 Å, α = 107.01 °, β = 105.63 °, γ = 96.90 °
Sr ×2 at 0.7856 0.2627 0.0518; neighbours 8 O at 2.49–2.91 Å
Mg ×2 at 0.6474 0.2325 0.6460; neighbours 5 O at 2.00–2.37 Å
Ti ×2 at 0.9398 0.6731 0.5516; neighbours 6 O at 2.09–2.49 Å, 1 Ti at 2.44 Å
P ×2 at 0.8456 0.8194 0.2336; neighbours 4 O at 1.52–1.55 Å
P ×2 at 0.4422 0.2725 0.2968; neighbours 4 O at 1.50–1.56 Å
O ×2 at 0.0613 0.3277 0.8907; neighbours 1 P at 1.53 Å, 2 Sr at 2.51–2.56 Å
O ×2 at 0.5614 0.7363 0.2085; neighbours 1 P at 1.54 Å, 1 Mg at 2.00 Å, 1 Sr at 2.68 Å
O ×2 at 0.1089 0.9454 0.7633; neighbours 1 P at 1.52 Å, 1 Ti at 2.13 Å, 1 Sr at 2.50 Å
O ×2 at 0.7374 0.5628 0.6863; neighbours 1 P at 1.56 Å, 1 Mg at 2.06 Å, 1 Ti at 2.12 Å, 1 Sr at 2.91 Å
O ×2 at 0.5748 0.8477 0.5837; neighbours 1 P at 1.56 Å, 2 Mg at 2.05–2.37 Å, 1 Ti at 2.49 Å
O ×2 at 0.6288 0.8760 0.8709; neighbours 1 P at 1.50 Å, 2 Sr at 2.49–2.73 Å
O ×2 at 0.0198 0.8115 0.3910; neighbours 1 P at 1.55 Å, 1 Mg at 2.01 Å, 1 Ti at 2.09 Å
O ×2 at 0.7162 0.4111 0.3498; neighbours 1 P at 1.55 Å, 2 Ti at 2.10 Å, 1 Sr at 2.83 Å
Volume 153.6 Å³ per formula unit, formation energy -38.23 eV per formula unit